# Relaxed crystal structures (calculated, from a machine-learned potential, ±0.07 eV per atom)

### PuAu2Cd
Space group Fm-3m (No. 225), 16 atoms in the conventional cell
Cell: a = 6.955 Å
Pu ×4 at 0.0000 0.0000 0.5000; neighbours 8 Au at 3.01 Å, 6 Cd at 3.48 Å
Cd ×4 at 0.0000 0.0000 0.0000; neighbours 8 Au at 3.01 Å, 6 Pu at 3.48 Å
Au ×8 at 0.7500 0.2500 0.7500; neighbours 4 Pu at 3.01 Å, 4 Cd at 3.01 Å
Volume 84.1 Å³ per formula unit, formation energy -1.82 eV per formula unit
Same arrangement of atoms: YbLuIn2, ErAu2In, PrSmTl2, CaTmZn2

### RhAuCd2
Space group I-4m2 (No. 119), 8 atoms in the conventional cell
Cell: a = 4.044 Å, c = 8.270 Å
Cd ×2 at 0.5000 0.5000 0.0000; neighbours 4 Rh at 2.86 Å, 4 Au at 2.89 Å, 4 Cd at 2.89 Å
Cd ×2 at 0.5000 0.0000 0.2500; neighbours 4 Au at 2.86 Å, 4 Cd at 2.89 Å, 4 Rh at 2.89 Å
Rh ×2 at 0.0000 0.0000 0.0000; neighbours 8 Cd at 2.86–2.89 Å, 4 Au at 2.89 Å
Au ×2 at 0.0000 0.5000 0.2500; neighbours 8 Cd at 2.86–2.89 Å, 4 Rh at 2.89 Å
Volume 67.6 Å³ per formula unit, formation energy -0.59 eV per formula unit
Same arrangement of atoms: Pd2AgSn, MgPdZn2, MgPd2Cu

### RhAuCd2
Space group Fm-3m (No. 225), 16 atoms in the conventional cell
Cell: a = 6.459 Å
Cd ×8 at 0.7500 0.7500 0.2500; neighbours 4 Au at 2.80 Å, 4 Rh at 2.80 Å, 6 Cd at 3.23 Å
Rh ×4 at 0.0000 0.0000 0.5000; neighbours 8 Cd at 2.80 Å, 6 Au at 3.23 Å
Au ×4 at 0.0000 0.0000 0.0000; neighbours 8 Cd at 2.80 Å, 6 Rh at 3.23 Å
Volume 67.4 Å³ per formula unit, formation energy -0.73 eV per formula unit
Same arrangement of atoms: MnFe2Si, RuIrGa2, Ti2ReIr, HfCu2In